Relaxed crystal structures (calculated, machine-learned potential, ±3 kJ/mol per atom)

### Ag2BaMgMnV2O8
Space group P1 (No. 1), 15 atoms in the conventional cell
Cell: a = 5.475 Å, b = 5.598 Å, c = 7.205 Å, α = 91.08 °, β = 91.54 °, γ = 109.73 °
Ba ×1 at 0.9613 0.9858 0.9856; neighbours 9 O at 2.70–3.35 Å
Mg ×1 at 0.5382 0.9266 0.5472; neighbours 5 O at 1.97–2.08 Å
Mn ×1 at 0.0692 0.0529 0.4625; neighbours 5 O at 2.09–2.20 Å
V ×1 at 0.3652 0.6332 0.2234; neighbours 4 O at 1.71–1.91 Å
V ×1 at 0.6361 0.3828 0.7656; neighbours 4 O at 1.70–1.92 Å
Ag ×1 at 0.7805 0.4312 0.3201; neighbours 5 O at 2.40–2.73 Å
Ag ×1 at 0.1828 0.5485 0.7380; neighbours 4 O at 2.23–2.64 Å
O ×1 at 0.3141 0.7463 0.0129; neighbours 1 V at 1.71 Å, 1 Ag at 2.23 Å, 2 Ba at 2.70–3.35 Å
O ×1 at 0.7347 0.3695 0.9892; neighbours 1 V at 1.70 Å, 1 Ag at 2.40 Å, 2 Ba at 2.82–3.25 Å
O ×1 at 0.2061 0.7539 0.4091; neighbours 1 V at 1.85 Å, 1 Mg at 1.98 Å, 1 Mn at 2.09 Å, 2 Ag at 2.48–2.64 Å
O ×1 at 0.7022 0.8448 0.3121; neighbours 1 V at 1.91 Å, 1 Mg at 2.05 Å, 1 Mn at 2.20 Å, 1 Ag at 2.49 Å, 1 Ba at 2.77 Å
O ×1 at 0.2578 0.3024 0.2589; neighbours 1 V at 1.77 Å, 1 Mn at 2.09 Å, 1 Ba at 2.72 Å, 1 Ag at 2.73 Å
O ×1 at 0.8342 0.2378 0.6114; neighbours 1 V at 1.92 Å, 1 Mg at 1.97 Å, 1 Mn at 2.19 Å, 2 Ag at 2.26–2.43 Å, 1 Ba at 3.23 Å
O ×1 at 0.6550 0.6887 0.7000; neighbours 1 V at 1.75 Å, 1 Mg at 2.00 Å, 1 Ag at 2.46 Å, 1 Ba at 2.76 Å
O ×1 at 0.3341 0.1192 0.6910; neighbours 1 V at 1.86 Å, 1 Mg at 2.08 Å, 1 Mn at 2.11 Å, 1 Ba at 2.91 Å
Volume 207.7 Å³ per formula unit, formation energy -2990 kJ/mol

---

### Ag2Ba2MgO4
Space group Cm (No. 8), 18 atoms in the conventional cell
Cell: a = 20.059 Å, b = 4.140 Å, c = 3.993 Å, β = 92.00 °
Ba ×2 at 0.1069 0.0000 0.9279; neighbours 6 O at 2.54–2.84 Å
Ba ×2 at 0.9315 0.0000 0.8990; neighbours 8 O at 2.70–2.94 Å
Mg ×2 at 0.0105 0.5000 0.4106; neighbours 5 O at 2.02–2.09 Å
Ag ×2 at 0.8104 0.5000 0.4036; neighbours 2 O at 2.00–2.09 Å
Ag ×2 at 0.2169 0.5000 0.4566; neighbours 2 O at 2.08 Å
O ×2 at 0.0230 0.0000 0.4128; neighbours 2 Mg at 2.09 Å, 4 Ba at 2.61–2.72 Å
O ×2 at 0.2070 0.0000 0.4419; neighbours 3 Ag at 2.08 Å, 2 Ba at 2.82–2.84 Å
O ×2 at 0.0334 0.5000 0.9143; neighbours 2 Mg at 2.05 Å, 4 Ba at 2.54–2.91 Å
O ×2 at 0.9097 0.5000 0.3834; neighbours 1 Ag at 2.00 Å, 1 Mg at 2.02 Å, 4 Ba at 2.88–2.94 Å
Volume 165.7 Å³ per formula unit, formation energy -1700 kJ/mol

---

### AgBaMgO2
Space group Pm (No. 6), 5 atoms in the conventional cell
Cell: a = 4.302 Å, b = 3.375 Å, c = 6.198 Å, β = 102.60 °
Ba ×1 at 0.8157 0.5000 0.4948; neighbours 4 O at 2.64–2.66 Å
Mg ×1 at 0.3535 0.5000 0.9461; neighbours 3 O at 1.98–2.07 Å
Ag ×1 at 0.8982 0.0000 0.0574; neighbours 3 O at 2.35–2.44 Å
O ×1 at 0.2384 0.5000 0.2388; neighbours 1 Mg at 1.98 Å, 2 Ag at 2.35 Å, 2 Ba at 2.64–2.66 Å
O ×1 at 0.1942 0.0000 0.7629; neighbours 2 Mg at 2.07 Å, 1 Ag at 2.44 Å, 2 Ba at 2.66 Å
Volume 87.8 Å³ per formula unit, formation energy -782 kJ/mol

---

### Ag4BaO7
Space group P1 (No. 1), 24 atoms in the conventional cell
Cell: a = 5.684 Å, b = 6.228 Å, c = 10.862 Å, α = 80.57 °, β = 81.27 °, γ = 85.94 °
Ba ×1 at 0.3654 0.4628 0.5579; neighbours 7 O at 2.55–2.99 Å
Ba ×1 at 0.4903 0.4664 0.0864; neighbours 8 O at 2.59–3.56 Å
Ag ×1 at 0.1700 0.7736 0.8007; neighbours 4 O at 1.97–2.09 Å
Ag ×1 at 0.8942 0.7027 0.3133; neighbours 4 O at 1.95–2.06 Å, 1 Ag at 2.72 Å
Ag ×1 at 0.4056 0.0210 0.3910; neighbours 4 O at 1.96–2.08 Å
Ag ×1 at 0.6335 0.9922 0.8220; neighbours 5 O at 1.97–2.69 Å
Ag ×1 at 0.1248 0.2959 0.8665; neighbours 5 O at 2.01–2.71 Å
Ag ×1 at 0.9123 0.2105 0.2973; neighbours 5 O at 1.95–2.73 Å
Ag ×1 at 0.8457 0.9526 0.5746; neighbours 4 O at 1.96–2.02 Å
Ag ×1 at 0.9194 0.9063 0.0703; neighbours 5 O at 1.93–2.62 Å, 1 Ag at 2.72 Å
O ×1 at 0.2992 0.9837 0.9037; neighbours 4 Ag at 1.97–2.62 Å
O ×1 at 0.6796 0.8168 0.4585; neighbours 3 Ag at 2.01–2.08 Å, 1 Ba at 2.90 Å
O ×1 at 0.1618 0.8389 0.5070; neighbours 2 Ag at 1.96–2.00 Å, 1 Ba at 2.55 Å
O ×1 at 0.7405 0.7844 0.9635; neighbours 2 Ag at 1.93–1.98 Å, 1 Ba at 2.59 Å
O ×1 at 0.8265 0.1970 0.9795; neighbours 3 Ag at 1.99–2.69 Å, 1 Ba at 2.71 Å
O ×1 at 0.2012 0.2888 0.3574; neighbours 2 Ag at 1.98 Å, 2 Ba at 2.88–3.21 Å
O ×1 at 0.0828 0.9653 0.2202; neighbours 3 Ag at 1.98–2.09 Å
O ×1 at 0.9640 0.0291 0.7271; neighbours 4 Ag at 2.01–2.71 Å
O ×1 at 0.3955 0.5060 0.8247; neighbours 2 Ag at 2.04 Å, 2 Ba at 2.94–2.99 Å
O ×1 at 0.6258 0.1287 0.2404; neighbours 2 Ag at 1.95 Å, 1 Ba at 2.61 Å
O ×1 at 0.0101 0.6023 0.1496; neighbours 3 Ag at 1.98–2.73 Å, 2 Ba at 2.82–3.33 Å
O ×1 at 0.9904 0.5482 0.7535; neighbours 2 Ag at 1.97–2.01 Å, 1 Ba at 2.86 Å
O ×1 at 0.7197 0.4396 0.3762; neighbours 2 Ag at 1.95–1.97 Å, 2 Ba at 2.61–3.56 Å
O ×1 at 0.5416 0.0870 0.6507; neighbours 2 Ag at 1.99 Å, 1 Ba at 2.59 Å
Volume 187.3 Å³ per formula unit, formation energy -470 kJ/mol

---

### Ag6BaO4
Space group Pnna (No. 52), 44 atoms in the conventional cell
Cell: a = 6.592 Å, b = 12.668 Å, c = 9.057 Å
Ba ×4 at 0.2500 0.5000 0.3793; neighbours 6 O at 2.58–2.85 Å
Ag ×8 at 0.2978 0.6257 0.7368; neighbours 2 O at 2.08–2.10 Å
Ag ×8 at 0.0769 0.7370 0.0329; neighbours 2 O at 2.05 Å
Ag ×4 at 0.3974 0.7500 0.2500; neighbours 2 O at 2.33 Å
Ag ×4 at 0.5000 0.5000 0.0000; neighbours 2 O at 2.09 Å
O ×8 at 0.5840 0.6060 0.8345; neighbours 3 Ag at 2.05–2.10 Å, 1 Ba at 2.60 Å
O ×8 at 0.0516 0.6283 0.5934; neighbours 3 Ag at 2.06–2.33 Å, 2 Ba at 2.58–2.85 Å
Volume 189.1 Å³ per formula unit, formation energy -726 kJ/mol

---

### AgBaO2
Space group P4/mmm (No. 123), 4 atoms in the conventional cell
Cell: a = 4.253 Å, c = 3.632 Å
Ba ×1 at 0.0000 0.0000 0.5000; neighbours 8 O at 2.80 Å
Ag ×1 at 0.5000 0.5000 0.0000; neighbours 4 O at 2.13 Å
O ×2 at 0.5000 0.0000 0.0000; neighbours 2 Ag at 2.13 Å, 4 Ba at 2.80 Å
Volume 65.7 Å³ per formula unit, formation energy -620 kJ/mol
Same arrangement of atoms: CaFeO2, NaNiO2, CuThN2, CaNiO2

---

### Ag2Ba2ZnSe2O2
Space group Cmce (No. 64), 36 atoms in the conventional cell
Cell: a = 19.786 Å, b = 6.016 Å, c = 6.015 Å
Ba ×8 at 0.5878 0.0000 0.0000; neighbours 4 O at 2.76 Å, 4 Se at 3.35 Å
Zn ×4 at 0.0000 0.5000 0.5000; neighbours 2 O at 1.88 Å
Ag ×8 at 0.7500 0.2485 0.7500; neighbours 4 Se at 2.74 Å
Se ×8 at 0.8374 0.0000 0.0000; neighbours 4 Ag at 2.74 Å, 4 Ba at 3.35 Å
O ×8 at 0.5000 0.7791 0.2791; neighbours 1 Zn at 1.88 Å, 4 Ba at 2.76 Å
Volume 179.0 Å³ per formula unit, formation energy -1459 kJ/mol

---

### Ag3Ba2YO8
Space group P4/mmm (No. 123), 14 atoms in the conventional cell
Cell: a = 4.047 Å, c = 12.025 Å
Ba ×2 at 0.5000 0.5000 0.1635; neighbours 12 O at 2.82–3.37 Å
Y ×1 at 0.5000 0.5000 0.5000; neighbours 8 O at 2.44 Å
Ag ×2 at 0.0000 0.0000 0.3593; neighbours 5 O at 2.05–2.30 Å
Ag ×1 at 0.0000 0.0000 0.0000; neighbours 6 O at 2.02 Å
O ×4 at 0.0000 0.5000 0.3873; neighbours 2 Ag at 2.05 Å, 2 Y at 2.44 Å, 2 Ba at 3.37 Å
O ×2 at 0.5000 0.0000 0.0000; neighbours 2 Ag at 2.02 Å, 4 Ba at 2.82 Å
O ×2 at 0.0000 0.0000 0.1682; neighbours 2 Ag at 2.02–2.30 Å, 4 Ba at 2.86 Å
Volume 196.9 Å³ per formula unit, formation energy -2089 kJ/mol
Same arrangement of atoms: Ba2Ni3YO8, Ba2Cu3YO8, Ba2YMn3O8, Ba2YTi3O8